Relaxed crystal structures (computed, ±0.05 eV per atom)

### Ca6Al3Si8N18
Space group P1 (No. 1), 35 atoms in the conventional cell
Cell: a = 7.512 Å, b = 7.525 Å, c = 7.590 Å, α = 79.64 °, β = 81.21 °, γ = 79.95 °
Ca ×1 at 0.4410 0.4306 0.1403; neighbours 6 N at 2.31–2.94 Å
Ca ×1 at 0.7805 0.7456 0.4765; neighbours 6 N at 2.34–3.10 Å
Ca ×1 at 0.0558 0.1848 0.7594; neighbours 7 N at 2.25–2.87 Å
Ca ×1 at 0.7310 0.7223 0.0560; neighbours 7 N at 2.40–3.20 Å
Ca ×1 at 0.0633 0.0632 0.3741; neighbours 7 N at 2.51–3.16 Å
Ca ×1 at 0.4412 0.3982 0.7243; neighbours 7 N at 2.41–3.10 Å
Al ×1 at 0.3858 0.0440 0.0457; neighbours 4 N at 1.84–1.91 Å
Al ×1 at 0.4564 0.0918 0.4282; neighbours 4 N at 1.83–1.89 Å
Al ×1 at 0.1093 0.7757 0.0904; neighbours 4 N at 1.84–1.90 Å
Si ×1 at 0.7273 0.3581 0.3924; neighbours 4 N at 1.69–1.81 Å
Si ×1 at 0.0589 0.6926 0.7214; neighbours 4 N at 1.69–1.81 Å
Si ×1 at 0.0372 0.3908 0.0577; neighbours 4 N at 1.68–1.83 Å
Si ×1 at 0.3741 0.7141 0.3905; neighbours 4 N at 1.71–1.79 Å
Si ×1 at 0.7146 0.0413 0.7187; neighbours 4 N at 1.70–1.78 Å
Si ×1 at 0.1119 0.4566 0.4282; neighbours 4 N at 1.69–1.81 Å
Si ×1 at 0.4121 0.8064 0.7638; neighbours 4 N at 1.70–1.77 Å
Si ×1 at 0.7735 0.1140 0.1010; neighbours 4 N at 1.68–1.82 Å
N ×1 at 0.2537 0.2748 0.0174; neighbours 1 Si at 1.72 Å, 1 Al at 1.84 Å, 4 Ca at 2.37–3.16 Å
N ×1 at 0.5821 0.5687 0.3703; neighbours 2 Si at 1.75 Å, 4 Ca at 2.47–2.89 Å
N ×1 at 0.9239 0.9050 0.6783; neighbours 2 Si at 1.74 Å, 4 Ca at 2.56–3.20 Å
N ×1 at 0.2584 0.2604 0.4834; neighbours 1 Si at 1.71 Å, 1 Al at 1.83 Å, 4 Ca at 2.43–2.94 Å
N ×1 at 0.5354 0.6234 0.8828; neighbours 1 Si at 1.71 Å, 3 Ca at 2.31–2.50 Å
N ×1 at 0.9030 0.9133 0.1878; neighbours 1 Si at 1.73 Å, 1 Al at 1.84 Å, 3 Ca at 2.46–2.51 Å
N ×1 at 0.0027 0.5335 0.6174; neighbours 2 Si at 1.69 Å, 2 Ca at 2.34–2.64 Å
N ×1 at 0.2725 0.9046 0.9299; neighbours 1 Si at 1.70 Å, 2 Al at 1.86 Å, 1 Ca at 2.69 Å
N ×1 at 0.6442 0.2039 0.2862; neighbours 2 Si at 1.75–1.77 Å, 1 Al at 1.87 Å, 1 Ca at 2.32 Å
N ×1 at 0.5495 0.9522 0.6318; neighbours 2 Si at 1.72–1.77 Å, 1 Al at 1.86 Å, 1 Ca at 2.43 Å
N ×1 at 0.8777 0.2920 0.9962; neighbours 2 Si at 1.68 Å, 1 Ca at 2.25 Å
N ×1 at 0.2178 0.6327 0.2898; neighbours 2 Si at 1.74–1.76 Å, 1 Al at 1.90 Å, 1 Ca at 2.36 Å
N ×1 at 0.6346 0.0547 0.9499; neighbours 2 Si at 1.78–1.82 Å, 1 Al at 1.91 Å, 2 Ca at 2.50–3.10 Å
N ×1 at 0.9521 0.4074 0.2947; neighbours 3 Si at 1.81–1.83 Å, 3 Ca at 2.57–3.11 Å
N ×1 at 0.2886 0.7234 0.6230; neighbours 3 Si at 1.77–1.81 Å, 1 Ca at 2.55 Å
N ×1 at 0.0438 0.6181 0.9538; neighbours 2 Si at 1.74 Å, 1 Al at 1.88 Å, 1 Ca at 2.40 Å
N ×1 at 0.3914 0.9344 0.2893; neighbours 1 Si at 1.71 Å, 2 Al at 1.89 Å, 1 Ca at 2.52 Å
N ×1 at 0.7371 0.2544 0.6080; neighbours 2 Si at 1.69 Å, 3 Ca at 2.41–3.10 Å
Volume 412.3 Å³ per formula unit, formation energy -46.16 eV per formula unit

---

### LiTi2VO6
Space group P2_1/c (No. 14), 40 atoms in the conventional cell
Cell: a = 9.740 Å, b = 8.797 Å, c = 5.548 Å, β = 103.61 °
Li ×4 at 0.2400 0.0079 0.9666; neighbours 5 O at 2.06–2.43 Å
Ti ×4 at 0.0553 0.3435 0.8242; neighbours 4 O at 1.77–1.84 Å
Ti ×4 at 0.4506 0.1554 0.7363; neighbours 4 O at 1.75–1.84 Å
V ×4 at 0.2483 0.6658 0.9481; neighbours 6 O at 1.92–2.13 Å
O ×4 at 0.1163 0.1867 0.6566; neighbours 2 Ti at 1.82–1.84 Å, 1 Li at 2.43 Å
O ×4 at 0.1284 0.5140 0.7411; neighbours 1 Ti at 1.77 Å, 1 V at 1.96 Å, 1 Li at 2.08 Å
O ×4 at 0.1386 0.8368 0.7386; neighbours 1 Ti at 1.84 Å, 2 V at 2.04–2.13 Å, 1 Li at 2.06 Å
O ×4 at 0.3830 0.1929 0.0101; neighbours 2 Ti at 1.82–1.84 Å, 1 Li at 2.12 Å
O ×4 at 0.3553 0.6663 0.6654; neighbours 1 Ti at 1.84 Å, 2 V at 2.03–2.08 Å, 1 Li at 2.06 Å
O ×4 at 0.3806 0.9767 0.6342; neighbours 1 Ti at 1.75 Å, 1 V at 1.92 Å
Volume 115.5 Å³ per formula unit, formation energy -28.90 eV per formula unit

* * *

Li7Co3Mn2O12
Space group C2/m (No. 12), 48 atoms in the conventional cell
Cell: a = 9.569 Å, b = 2.804 Å, c = 14.805 Å, β = 99.61 °
Li ×4 at 0.2569 0.5000 0.2633; neighbours 6 O at 1.90–2.33 Å
Li ×4 at 0.2658 0.0000 0.4293; neighbours 6 O at 1.97–2.41 Å
Li ×4 at 0.2510 0.5000 0.9168; neighbours 6 O at 2.06–2.11 Å
Li ×2 at 0.5000 0.5000 0.5000; neighbours 6 O at 2.01–2.09 Å
Mn ×4 at 0.0016 0.0000 0.1673; neighbours 6 O at 1.85–1.97 Å, 2 Mn at 2.80 Å
Co ×4 at 0.0071 0.5000 0.3370; neighbours 6 O at 1.80–2.09 Å
Co ×2 at 0.5000 0.0000 0.0000; neighbours 6 O at 1.92 Å
O ×4 at 0.3891 0.0000 0.2050; neighbours 2 Mn at 1.91 Å, 3 Li at 2.06–2.16 Å, 1 Co at 2.09 Å
O ×4 at 0.3966 0.5000 0.3704; neighbours 2 Co at 1.87 Å, 4 Li at 1.90–2.16 Å
O ×4 at 0.3757 0.0000 0.5547; neighbours 1 Co at 1.80 Å, 5 Li at 1.97–2.09 Å
O ×4 at 0.3877 0.5000 0.7177; neighbours 1 Mn at 1.85 Å, 2 Co at 1.98 Å, 3 Li at 2.02–2.41 Å
O ×4 at 0.3893 0.0000 0.8794; neighbours 1 Co at 1.92 Å, 2 Mn at 1.94 Å, 3 Li at 2.07–2.33 Å
O ×4 at 0.3906 0.5000 0.0425; neighbours 2 Co at 1.92 Å, 1 Mn at 1.97 Å, 3 Li at 2.10 Å
Volume 195.8 Å³ per formula unit, formation energy -44.69 eV per formula unit

W3Mn20C6
Space group Fm-3m (No. 225), 116 atoms in the conventional cell
Cell: a = 10.559 Å
Mn ×32 at 0.3841 0.8841 0.1159; neighbours 3 C at 2.07 Å, 12 Mn at 2.45–3.46 Å, 1 W at 2.45 Å
Mn ×48 at 0.6709 0.1709 0.5000; neighbours 2 C at 2.12 Å, 11 Mn at 2.36–3.61 Å, 3 W at 2.55–2.89 Å
W ×4 at 0.0000 0.0000 0.0000; neighbours 12 Mn at 2.55 Å, 6 C at 2.92 Å
W ×8 at 0.7500 0.2500 0.2500; neighbours 16 Mn at 2.45–2.89 Å
C ×24 at 0.5000 0.0000 0.2236; neighbours 8 Mn at 2.07–2.12 Å, 1 W at 2.92 Å
Volume 294.3 Å³ per formula unit, formation energy -1.03 eV per formula unit

ZrPd2Cd
Space group Fm-3m (No. 225), 16 atoms in the conventional cell
Cell: a = 6.500 Å
Zr ×4 at 0.0000 0.0000 0.0000; neighbours 8 Pd at 2.81 Å, 6 Cd at 3.25 Å
Cd ×4 at 0.5000 0.5000 0.5000; neighbours 8 Pd at 2.81 Å, 6 Zr at 3.25 Å
Pd ×8 at 0.2500 0.2500 0.2500; neighbours 4 Cd at 2.81 Å, 4 Zr at 2.81 Å, 6 Pd at 3.25 Å
Volume 68.7 Å³ per formula unit, formation energy -2.64 eV per formula unit
Same arrangement of atoms: MgAg2Zn, OsAuBi2, Ti2FeRu, Hf2TcNi

Sr4Fe4O11
Space group Cmmm (No. 65), 38 atoms in the conventional cell
Cell: a = 7.656 Å, b = 10.920 Å, c = 5.441 Å
Sr ×4 at 0.5000 0.2411 0.5000; neighbours 11 O at 2.63–2.82 Å
Sr ×2 at 0.5000 0.5000 0.0000; neighbours 10 O at 2.58–2.96 Å
Sr ×2 at 0.5000 0.0000 0.0000; neighbours 12 O at 2.50–2.87 Å
Fe ×4 at 0.2500 0.2500 0.0000; neighbours 6 O at 1.93–2.04 Å
Fe ×4 at 0.7461 0.0000 0.5000; neighbours 5 O at 1.84–1.88 Å
O ×16 at 0.2228 0.1190 0.7362; neighbours 2 Fe at 1.84–2.04 Å, 4 Sr at 2.58–2.87 Å
O ×2 at 0.5000 0.0000 0.5000; neighbours 2 Fe at 1.88 Å, 4 Sr at 2.63–2.72 Å
O ×4 at 0.5000 0.7713 0.0000; neighbours 2 Fe at 1.93 Å, 4 Sr at 2.50–2.96 Å
Volume 227.5 Å³ per formula unit, formation energy -44.64 eV per formula unit